Crystal structures (calculated, from a machine-learned potential, ±1.5 kcal/mol per atom)

CoNiP
Space group P-62m (No. 189), 9 atoms in the conventional cell
Cell: a = 5.789 Å, c = 3.316 Å
Co ×3; neighbours 4 P at 2.17–2.25 Å, 6 Ni at 2.58–2.61 Å, 4 Co at 2.62–3.32 Å
Ni ×3; neighbours 5 P at 2.29–2.43 Å, 6 Co at 2.58–2.61 Å, 4 Ni at 3.08 Å
P ×2; neighbours 3 Co at 2.17 Å, 6 Ni at 2.43 Å
P ×1; neighbours 6 Co at 2.25 Å, 3 Ni at 2.29 Å
Volume 32.1 Å³ per formula unit, formation energy -41 kcal/mol

---

TbSi2
Space group P6/mmm (No. 191), 3 atoms in the conventional cell
Cell: a = 4.061 Å, c = 3.924 Å
Tb ×1; neighbours 12 Si at 3.06 Å, 8 Tb at 3.92–4.06 Å
Si ×2; neighbours 3 Si at 2.34 Å, 6 Tb at 3.06 Å
Volume 56.0 Å³ per formula unit, formation energy -40 kcal/mol

---

BaCo2GdO6
Space group P4/mmm (No. 123), 10 atoms in the conventional cell
Cell: a = 3.857 Å, c = 7.458 Å
Ba ×1; neighbours 12 O at 2.73–2.84 Å
Gd ×1; neighbours 12 O at 2.54–2.73 Å
Co ×2; neighbours 6 O at 1.84–1.94 Å
O ×4; neighbours 2 Co at 1.94 Å, 2 Gd at 2.54 Å, 2 Ba at 2.84 Å
O ×1; neighbours 2 Co at 1.88 Å, 4 Ba at 2.73 Å
O ×1; neighbours 2 Co at 1.84 Å, 4 Gd at 2.73 Å
Volume 111.0 Å³ per formula unit, formation energy -502 kcal/mol

---

PuOsB4
Space group Pbam (No. 55), 24 atoms in the conventional cell
Cell: a = 5.969 Å, b = 11.560 Å, c = 3.543 Å
Pu ×4; neighbours 14 B at 2.64–2.76 Å, 4 Os at 2.97–3.13 Å, 5 Pu at 3.54–3.79 Å
B ×4; neighbours 3 B at 1.79–1.88 Å, 2 Os at 2.26 Å, 4 Pu at 2.73–2.76 Å
B ×4; neighbours 3 B at 1.75–1.86 Å, 2 Os at 2.33 Å, 4 Pu at 2.74 Å
B ×4; neighbours 3 B at 1.73–1.75 Å, 4 Os at 2.39 Å, 2 Pu at 2.64 Å
B ×4; neighbours 3 B at 1.75–1.88 Å, 2 Os at 2.33 Å, 4 Pu at 2.71–2.76 Å
Os ×4; neighbours 10 B at 2.26–2.40 Å, 3 Os at 2.72–3.54 Å, 4 Pu at 2.97–3.13 Å
Volume 61.1 Å³ per formula unit, formation energy -75 kcal/mol

* * *

Crystal structures (±0.03 eV/atom)

Li4Mn3Ti5O16
Space group Cm (No. 8), 56 atoms in the conventional cell
Cell: a = 10.415 Å, b = 5.793 Å, c = 9.495 Å, β = 92.08 °
Li ×2 at 0.8466 0.5000 0.1016; neighbours 4 O at 1.95–1.99 Å
Li ×2 at 0.5021 0.5000 0.0100; neighbours 4 O at 1.79–2.03 Å
Li ×2 at 0.9940 0.0000 0.5069; neighbours 4 O at 1.78–2.00 Å
Li ×2 at 0.6645 0.0000 0.5983; neighbours 4 O at 1.95–2.06 Å
Ti ×2 at 0.8277 0.0000 0.2691; neighbours 6 O at 1.83–2.12 Å, 2 Mn at 2.89 Å
Ti ×4 at 0.9032 0.2529 0.7789; neighbours 6 O at 1.82–2.18 Å, 1 Ti at 2.86 Å, 1 Mn at 2.87 Å
Ti ×2 at 0.8358 0.5000 0.5008; neighbours 6 O at 1.85–2.13 Å
Ti ×2 at 0.6604 0.0000 0.0038; neighbours 6 O at 1.83–2.12 Å
Mn ×2 at 0.6655 0.5000 0.7923; neighbours 6 O at 2.03–2.16 Å, 2 Ti at 2.87 Å
Mn ×4 at 0.5883 0.7535 0.2906; neighbours 6 O at 1.91–2.23 Å, 1 Ti at 2.89 Å
O ×4 at 0.9068 0.2532 0.4077; neighbours 2 Ti at 1.85–2.12 Å, 1 Li at 1.95 Å, 1 Mn at 2.23 Å
O ×2 at 0.9769 0.5000 0.6612; neighbours 3 Ti at 1.99–2.08 Å, 1 Li at 2.06 Å
O ×2 at 0.8476 0.5000 0.8964; neighbours 2 Ti at 1.92 Å, 1 Li at 1.95 Å, 1 Mn at 2.11 Å
O ×2 at 0.9891 0.0000 0.6938; neighbours 1 Li at 1.78 Å, 2 Ti at 1.91 Å, 1 Mn at 2.03 Å
O ×2 at 0.5019 0.5000 0.1987; neighbours 1 Li at 1.79 Å, 2 Mn at 1.92 Å, 1 Ti at 1.96 Å
O ×4 at 0.7658 0.2691 0.6550; neighbours 2 Ti at 1.82–2.13 Å, 1 Li at 1.95 Å, 1 Mn at 2.16 Å
O ×2 at 0.8317 0.0000 0.8985; neighbours 3 Ti at 2.01–2.08 Å, 1 Li at 2.03 Å
O ×2 at 0.6611 0.5000 0.4088; neighbours 2 Mn at 1.98 Å, 1 Ti at 1.99 Å, 1 Li at 2.00 Å
O ×4 at 0.7549 0.7798 0.1534; neighbours 2 Ti at 1.83–2.12 Å, 1 Li at 1.95 Å, 1 Mn at 2.21 Å
O ×2 at 0.6728 0.0000 0.3900; neighbours 2 Mn at 1.91 Å, 1 Li at 1.98 Å, 1 Ti at 2.01 Å
O ×4 at 0.5770 0.7606 0.9132; neighbours 2 Ti at 1.83–2.18 Å, 1 Li at 1.95 Å, 1 Mn at 2.13 Å
O ×2 at 0.5306 0.0000 0.1642; neighbours 2 Mn at 1.95 Å, 1 Li at 1.99 Å, 1 Ti at 2.07 Å
Volume 286.2 Å³ per formula unit, formation energy -2.783 eV/atom

---

Li3Co2Cu3O10
Space group P-1 (No. 2), 18 atoms in the conventional cell
Cell: a = 4.930 Å, b = 5.166 Å, c = 7.320 Å, α = 108.30 °, β = 99.36 °, γ = 102.98 °
Li ×2 at 0.2170 0.9175 0.4094; neighbours 6 O at 1.98–2.27 Å
Li ×1 at 0.5000 0.5000 0.5000; neighbours 6 O at 1.96–2.21 Å
Co ×2 at 0.1112 0.6936 0.6937; neighbours 6 O at 1.79–1.92 Å
Cu ×1 at 0.0000 0.5000 0.0000; neighbours 6 O at 1.87–2.39 Å
Cu ×2 at 0.6975 0.8806 0.9028; neighbours 6 O at 1.95–2.00 Å
O ×2 at 0.0462 0.0407 0.8327; neighbours 1 Co at 1.89 Å, 3 Cu at 1.95–2.39 Å, 1 Li at 2.12 Å
O ×2 at 0.3168 0.7279 0.9508; neighbours 3 Cu at 1.89–2.00 Å, 1 Co at 1.92 Å
O ×2 at 0.1118 0.3307 0.5444; neighbours 2 Co at 1.85 Å, 3 Li at 1.98–2.27 Å
O ×2 at 0.2116 0.4758 0.2265; neighbours 2 Cu at 1.87–1.98 Å, 1 Co at 1.91 Å, 2 Li at 2.21–2.25 Å
O ×2 at 0.4453 0.8599 0.6560; neighbours 1 Co at 1.79 Å, 3 Li at 1.96–2.11 Å, 1 Cu at 1.98 Å
Volume 166.9 Å³ per formula unit, formation energy -1.086 eV/atom

---

Tb3TaO7
Space group Cmcm (No. 63), 44 atoms in the conventional cell
Cell: a = 10.593 Å, b = 7.275 Å, c = 7.485 Å
Tb ×8 at 0.7289 0.7093 0.2500; neighbours 7 O at 2.21–2.60 Å
Tb ×4 at 0.5000 0.0000 0.5000; neighbours 8 O at 2.34–2.63 Å
Ta ×4 at 0.5000 0.5000 0.5000; neighbours 6 O at 1.96–1.97 Å
O ×8 at 0.8687 0.4777 0.2500; neighbours 4 Tb at 2.21–2.34 Å
O ×16 at 0.6289 0.3075 0.4641; neighbours 1 Ta at 1.97 Å, 3 Tb at 2.31–2.63 Å
O ×4 at 0.5000 0.4210 0.7500; neighbours 2 Ta at 1.96 Å, 2 Tb at 2.60 Å
Volume 144.2 Å³ per formula unit, formation energy -3.703 eV/atom

---

Na14Mg5Sn3P12O48
Space group P1 (No. 1), 246 atoms in the conventional cell
Cell: a = 8.860 Å, b = 15.335 Å, c = 21.437 Å, α = 89.87 °, β = 89.93 °, γ = 89.97 °
Na: neighbours 6 to 9 O at 2.26–3.05 Å
Mg: neighbours 6 O at 1.95–2.19 Å
Sn: neighbours 6 O at 1.96–2.08 Å
P: neighbours 4 O at 1.48–1.59 Å
O: neighbours 1 P at 1.48–1.59 Å, 0 to 1 Mg at 1.95–2.19 Å, 0 to 3 Na at 2.26–3.05 Å, 0 to 1 Sn at 1.96–2.08 Å
Volume 970.9 Å³ per formula unit, formation energy -2.615 eV/atom